## Relaxed crystal structures (calculated, ±3 kJ/mol per atom)

Mg14FeTiO16
Space group Pmmm (No. 47), 32 atoms in the conventional cell
Cell: a = 4.205 Å, b = 8.425 Å, c = 8.440 Å
Mg ×1 at 0.0000 0.5000 0.0000; neighbours 6 O at 2.06–2.10 Å
Mg ×1 at 0.0000 0.0000 0.0000; neighbours 6 O at 2.05–2.11 Å
Mg ×2 at 0.5000 0.2527 0.5000; neighbours 6 O at 2.08–2.13 Å
Mg ×2 at 0.5000 0.2503 0.0000; neighbours 6 O at 2.10 Å
Mg ×2 at 0.5000 0.5000 0.2484; neighbours 6 O at 2.10–2.12 Å
Mg ×2 at 0.5000 0.0000 0.2471; neighbours 6 O at 2.09–2.13 Å
Mg ×4 at 0.0000 0.2512 0.2482; neighbours 6 O at 2.09–2.13 Å
Ti ×1 at 0.0000 0.0000 0.5000; neighbours 6 O at 2.10–2.17 Å
Fe ×1 at 0.0000 0.5000 0.5000; neighbours 6 O at 2.10–2.16 Å
O ×2 at 0.0000 0.5000 0.2438; neighbours 5 Mg at 2.06–2.10 Å, 1 Fe at 2.16 Å
O ×2 at 0.0000 0.0000 0.2425; neighbours 5 Mg at 2.05–2.12 Å, 1 Ti at 2.17 Å
O ×4 at 0.5000 0.2501 0.2509; neighbours 6 Mg at 2.10–2.12 Å
O ×1 at 0.5000 0.5000 0.5000; neighbours 4 Mg at 2.08–2.12 Å, 2 Fe at 2.10 Å
O ×1 at 0.5000 0.0000 0.5000; neighbours 2 Ti at 2.10 Å, 4 Mg at 2.13 Å
O ×1 at 0.5000 0.5000 0.0000; neighbours 6 Mg at 2.10 Å
O ×1 at 0.5000 0.0000 0.0000; neighbours 6 Mg at 2.09–2.11 Å
O ×2 at 0.0000 0.2507 0.5000; neighbours 1 Fe at 2.10 Å, 4 Mg at 2.10–2.13 Å, 1 Ti at 2.11 Å
O ×2 at 0.0000 0.2503 0.0000; neighbours 6 Mg at 2.09 Å
Volume 299.0 Å³ per formula unit, formation energy -9108 kJ/mol

---

Tl2MgFe2O4
Space group Cm (No. 8), 18 atoms in the conventional cell
Cell: a = 12.019 Å, b = 3.798 Å, c = 7.694 Å, β = 126.34 °
Mg ×2 at 0.4443 0.5000 0.0107; neighbours 4 O at 1.95–2.04 Å
Tl ×2 at 0.3013 0.5000 0.4227; neighbours 3 O at 2.61 Å
Tl ×2 at 0.6083 0.5000 0.5418; neighbours 3 O at 2.52–2.99 Å
Fe ×2 at 0.2758 0.0000 0.0267; neighbours 4 O at 1.95–2.03 Å
Fe ×2 at 0.5622 0.0000 0.8774; neighbours 5 O at 1.90–2.42 Å
O ×2 at 0.9027 0.5000 0.9336; neighbours 2 Mg at 1.96 Å, 2 Fe at 2.03–2.20 Å, 1 Tl at 2.99 Å
O ×2 at 0.1076 0.0000 0.0135; neighbours 1 Mg at 1.95 Å, 3 Fe at 1.96–2.08 Å
O ×2 at 0.4857 0.0000 0.5796; neighbours 1 Fe at 1.90 Å, 4 Tl at 2.52–2.61 Å
O ×2 at 0.3120 0.5000 0.0941; neighbours 3 Fe at 1.95–2.42 Å, 1 Mg at 2.04 Å, 1 Tl at 2.61 Å
Volume 141.5 Å³ per formula unit, formation energy -1158 kJ/mol

---

Tl2MgFe2O4
Space group Cm (No. 8), 18 atoms in the conventional cell
Cell: a = 9.820 Å, b = 5.799 Å, c = 6.048 Å, β = 123.83 °
Mg ×2 at 0.2890 0.0000 0.7587; neighbours 4 O at 1.96–2.13 Å
Tl ×2 at 0.0016 0.0000 0.1433; neighbours 4 O at 2.67–2.92 Å
Tl ×2 at 0.4175 0.5000 0.5832; neighbours 4 O at 2.90–2.95 Å
Fe ×2 at 0.8868 0.5000 0.2512; neighbours 4 O at 1.89–2.15 Å
Fe ×2 at 0.6198 0.0000 0.9179; neighbours 4 O at 1.87–1.96 Å
O ×2 at 0.0272 0.5000 0.1191; neighbours 2 Fe at 1.88–1.94 Å, 1 Mg at 2.13 Å, 2 Tl at 2.92 Å
O ×4 at 0.2341 0.2370 0.9329; neighbours 2 Fe at 1.87–2.15 Å, 1 Mg at 1.98 Å, 2 Tl at 2.67–2.95 Å
O ×2 at 0.4045 0.0000 0.5794; neighbours 2 Fe at 1.89–1.96 Å, 1 Mg at 1.96 Å, 2 Tl at 2.90 Å
Volume 143.0 Å³ per formula unit, formation energy -1114 kJ/mol

---

MgTmFe2O4
Space group R-3m (No. 166), 24 atoms in the conventional cell
Cell: a = 3.185 Å, c = 32.816 Å
Tm ×3 at 0.0000 0.0000 0.0000; neighbours 6 O at 2.18 Å
Mg ×3 at 0.3333 0.6667 0.1667; neighbours 6 O at 2.17 Å
Fe ×6 at 0.6667 0.3333 0.0937; neighbours 4 O at 1.90–2.22 Å
O ×6 at 0.6667 0.3333 0.2015; neighbours 3 Mg at 2.17 Å, 3 Fe at 2.22 Å
O ×6 at 0.6667 0.3333 0.0357; neighbours 1 Fe at 1.90 Å, 3 Tm at 2.18 Å
Volume 96.1 Å³ per formula unit, formation energy -1706 kJ/mol

---

MgTmFe2O4
Space group R3m (No. 160), 24 atoms in the conventional cell
Cell: a = 3.395 Å, c = 31.364 Å
Tm ×3 at 0.0000 0.0000 0.3140; neighbours 7 O at 2.21–3.11 Å
Mg ×3 at 0.3333 0.6667 0.5494; neighbours 4 O at 1.93–2.04 Å
Fe ×3 at 0.3333 0.6667 0.4113; neighbours 4 O at 1.96–2.04 Å
Fe ×3 at 0.0000 0.0000 0.4722; neighbours 2 O at 1.86 Å
O ×3 at 0.0000 0.0000 0.5315; neighbours 1 Fe at 1.86 Å, 3 Mg at 2.04 Å
O ×3 at 0.0000 0.0000 0.4130; neighbours 4 Fe at 1.86–1.96 Å, 1 Tm at 3.11 Å
O ×3 at 0.3333 0.6667 0.3463; neighbours 1 Fe at 2.04 Å, 3 Tm at 2.21 Å
O ×3 at 0.3333 0.6667 0.6110; neighbours 1 Mg at 1.93 Å, 3 Tm at 2.27 Å
Volume 104.4 Å³ per formula unit, formation energy -1842 kJ/mol

---

MgFeV5O12
Space group P1 (No. 1), 19 atoms in the conventional cell
Cell: a = 5.654 Å, b = 6.748 Å, c = 6.750 Å, α = 79.87 °, β = 74.47 °, γ = 72.56 °
Mg ×1 at 0.2002 0.2983 0.7412; neighbours 5 O at 2.02–2.16 Å
V ×1 at 0.2564 0.9155 0.0711; neighbours 6 O at 1.85–2.14 Å
V ×1 at 0.7433 0.6339 0.7806; neighbours 5 O at 1.68–2.65 Å
V ×1 at 0.2014 0.8445 0.5904; neighbours 5 O at 1.67–2.08 Å
V ×1 at 0.7554 0.1745 0.3973; neighbours 4 O at 1.70–1.76 Å
V ×1 at 0.2439 0.3837 0.2149; neighbours 4 O at 1.75–1.98 Å
Fe ×1 at 0.7378 0.0859 0.9174; neighbours 6 O at 2.05–2.20 Å
O ×1 at 0.6362 0.8014 0.9698; neighbours 2 V at 1.72–2.02 Å, 1 Fe at 2.11 Å
O ×1 at 0.7971 0.3800 0.8830; neighbours 1 V at 1.70 Å, 1 Fe at 2.07 Å, 1 Mg at 2.16 Å
O ×1 at 0.1540 0.0049 0.8018; neighbours 2 V at 1.86–1.99 Å, 1 Mg at 2.03 Å, 1 Fe at 2.20 Å
O ×1 at 0.5308 0.6789 0.6346; neighbours 2 V at 1.68–1.93 Å
O ×1 at 0.8197 0.0010 0.6108; neighbours 3 V at 1.74–2.65 Å, 1 Fe at 2.14 Å
O ×1 at 0.0758 0.6080 0.6562; neighbours 2 V at 1.81–1.87 Å, 1 Mg at 2.03 Å
O ×1 at 0.9197 0.3550 0.3711; neighbours 2 V at 1.70–1.90 Å
O ×1 at 0.2962 0.9389 0.3454; neighbours 2 V at 1.67–1.96 Å
O ×1 at 0.4250 0.2881 0.4419; neighbours 2 V at 1.76–1.98 Å, 1 Mg at 2.08 Å
O ×1 at 0.8701 0.0419 0.1841; neighbours 2 V at 1.70–2.07 Å, 1 Fe at 2.07 Å
O ×1 at 0.2259 0.6443 0.1157; neighbours 2 V at 1.75–1.85 Å
O ×1 at 0.3506 0.2084 0.9929; neighbours 2 V at 1.93–2.14 Å, 1 Mg at 2.02 Å, 1 Fe at 2.05 Å
Volume 235.5 Å³ per formula unit, formation energy -4330 kJ/mol

---

Mg14FeVO16
Space group Pmmm (No. 47), 32 atoms in the conventional cell
Cell: a = 4.199 Å, b = 8.411 Å, c = 8.411 Å
Mg ×1 at 0.5000 0.5000 0.0000; neighbours 6 O at 2.05–2.11 Å
Mg ×1 at 0.5000 0.0000 0.0000; neighbours 6 O at 2.07–2.10 Å
Mg ×2 at 0.0000 0.2500 0.5000; neighbours 6 O at 2.10 Å
Mg ×2 at 0.0000 0.2500 0.0000; neighbours 6 O at 2.10 Å
Mg ×2 at 0.0000 0.5000 0.2486; neighbours 6 O at 2.09–2.11 Å
Mg ×2 at 0.0000 0.0000 0.2487; neighbours 6 O at 2.09–2.11 Å
Mg ×4 at 0.5000 0.2507 0.2491; neighbours 6 O at 2.10 Å
V ×1 at 0.5000 0.0000 0.5000; neighbours 6 O at 2.10–2.14 Å
Fe ×1 at 0.5000 0.5000 0.5000; neighbours 6 O at 2.10–2.15 Å
O ×2 at 0.5000 0.5000 0.2443; neighbours 5 Mg at 2.05–2.10 Å, 1 Fe at 2.15 Å
O ×2 at 0.5000 0.0000 0.2458; neighbours 5 Mg at 2.07–2.11 Å, 1 V at 2.14 Å
O ×4 at 0.0000 0.2500 0.2508; neighbours 6 Mg at 2.10 Å
O ×1 at 0.0000 0.5000 0.5000; neighbours 2 Fe at 2.10 Å, 4 Mg at 2.10 Å
O ×1 at 0.0000 0.0000 0.5000; neighbours 2 V at 2.10 Å, 4 Mg at 2.10 Å
O ×1 at 0.0000 0.5000 0.0000; neighbours 6 Mg at 2.09 Å
O ×1 at 0.0000 0.0000 0.0000; neighbours 6 Mg at 2.09 Å
O ×2 at 0.5000 0.2502 0.5000; neighbours 4 Mg at 2.10 Å, 1 Fe at 2.10 Å, 1 V at 2.10 Å
O ×2 at 0.5000 0.2496 0.0000; neighbours 6 Mg at 2.10 Å
Volume 297.1 Å³ per formula unit, formation energy -9101 kJ/mol

---

MgFeV3O8
Space group P1 (No. 1), 13 atoms in the conventional cell
Cell: a = 3.825 Å, b = 6.361 Å, c = 6.593 Å, α = 73.69 °, β = 89.95 °, γ = 73.01 °
Mg ×1 at 0.8694 0.2439 0.9895; neighbours 4 O at 1.91–2.04 Å
V ×1 at 0.6857 0.6200 0.2643; neighbours 6 O at 1.64–2.69 Å
V ×1 at 0.6550 0.8076 0.6813; neighbours 6 O at 1.70–2.17 Å
V ×1 at 0.3857 0.2094 0.3212; neighbours 6 O at 1.95–2.10 Å
Fe ×1 at 0.2888 0.4153 0.6778; neighbours 6 O at 1.91–2.16 Å
O ×1 at 0.8475 0.2891 0.2770; neighbours 3 V at 1.97–1.99 Å, 1 Mg at 1.99 Å
O ×1 at 0.7607 0.4691 0.6909; neighbours 2 Fe at 1.94 Å, 1 Mg at 2.04 Å, 2 V at 2.05–2.69 Å
O ×1 at 0.6268 0.7412 0.0069; neighbours 2 V at 1.64–2.08 Å
O ×1 at 0.5646 0.8760 0.3822; neighbours 3 V at 1.90–1.95 Å
O ×1 at 0.4368 0.1207 0.6298; neighbours 2 V at 1.85–1.95 Å, 1 Fe at 1.91 Å
O ×1 at 0.3624 0.2581 0.9927; neighbours 2 Mg at 1.91 Å, 1 Fe at 2.01 Å, 1 V at 2.10 Å
O ×1 at 0.2227 0.5441 0.3488; neighbours 3 V at 2.01–2.10 Å, 1 Fe at 2.08 Å
O ×1 at 0.1167 0.7597 0.7063; neighbours 2 V at 1.70–2.17 Å, 1 Fe at 2.16 Å
Volume 146.7 Å³ per formula unit, formation energy -2955 kJ/mol

* * *

## Mg4FeO5 polymorphs (±7 meV/atom)

1) P-1, 93.4 Å³ per formula unit, relative energy 3 meV/atom
   Mg: 6 O at 2.07–2.12 Å
   Fe: 6 O at 2.10–2.17 Å
   O: 4 to 6 Mg at 2.07–2.12 Å, 0 to 2 Fe at 2.10–2.17 Å
2) C2/c, 93.4 Å³ per formula unit, relative energy 2 meV/atom
   Mg: 6 O at 2.06–2.13 Å
   Fe: 6 O at 2.05–2.18 Å
   O: 0 to 2 Fe at 2.05–2.18 Å, 4 to 6 Mg at 2.06–2.13 Å
3) R-3m, 93.1 Å³ per formula unit, relative energy 0 meV/atom
   Mg: 6 O at 2.08 Å
   Fe: 6 O at 2.15 Å
   O: 3 to 6 Mg at 2.08 Å, 0 to 3 Fe at 2.15 Å
4) P2_1/c, 93.2 Å³ per formula unit, relative energy 0 meV/atom
   Mg: 6 O at 2.07–2.11 Å
   Fe: 6 O at 2.10–2.19 Å
   O: 3 to 6 Mg at 2.07–2.11 Å, 0 to 3 Fe at 2.10–2.19 Å